Relaxed crystal structures (computed, ±3 kJ/mol per atom)

MgCo2MnO6
Space group Cm (No. 8), 20 atoms in the conventional cell
Cell: a = 12.327 Å, b = 2.838 Å, c = 5.675 Å, β = 104.53 °
Mg ×2 at 0.4974 0.5000 0.4995; neighbours 6 O at 2.03–2.09 Å
Mn ×2 at 0.1762 0.5000 0.3159; neighbours 6 O at 1.85–1.96 Å
Co ×2 at 0.4985 0.5000 0.9986; neighbours 6 O at 1.86–1.95 Å
Co ×2 at 0.3278 0.0000 0.6848; neighbours 6 O at 1.87–1.94 Å
O ×2 at 0.0123 0.5000 0.2382; neighbours 2 Co at 1.94 Å, 1 Mn at 1.96 Å, 2 Mg at 2.09 Å
O ×2 at 0.1679 0.0000 0.5440; neighbours 1 Co at 1.93 Å, 2 Mn at 1.94 Å, 1 Mg at 2.05 Å
O ×2 at 0.3427 0.5000 0.9058; neighbours 3 Co at 1.86 Å
O ×2 at 0.1615 0.0000 0.0963; neighbours 2 Mn at 1.87 Å, 1 Co at 1.95 Å
O ×2 at 0.3290 0.5000 0.4526; neighbours 1 Mn at 1.85 Å, 2 Co at 1.94 Å, 1 Mg at 2.03 Å
O ×2 at 0.4869 0.0000 0.7641; neighbours 3 Co at 1.90–1.93 Å, 2 Mg at 2.09 Å
Volume 96.1 Å³ per formula unit, formation energy -1694 kJ/mol

SrEuZrTiO6
Space group F-43m (No. 216), 40 atoms in the conventional cell
Cell: a = 8.007 Å
Sr ×4 at 0.7500 0.2500 0.7500; neighbours 12 O at 2.83 Å
Eu ×4 at 0.2500 0.7500 0.2500; neighbours 12 O at 2.83 Å
Zr ×4 at 0.0000 0.0000 0.5000; neighbours 6 O at 2.06 Å
Ti ×4 at 0.5000 0.0000 0.5000; neighbours 6 O at 1.94 Å
O ×24 at 0.7426 0.0000 0.5000; neighbours 1 Ti at 1.94 Å, 1 Zr at 2.06 Å, 2 Sr at 2.83 Å, 2 Eu at 2.83 Å
Volume 128.3 Å³ per formula unit, formation energy -3413 kJ/mol

LiVOF3
Space group Pca2_1 (No. 29), 24 atoms in the conventional cell
Cell: a = 6.981 Å, b = 4.974 Å, c = 8.125 Å
Li ×4 at 0.6729 0.4747 0.8748; neighbours 4 F at 1.84–2.13 Å, 1 O at 2.18 Å
V ×4 at 0.9840 0.0427 0.0420; neighbours 1 O at 1.60 Å, 4 F at 1.85–1.98 Å
O ×4 at 0.5486 0.1560 0.7238; neighbours 1 V at 1.60 Å, 1 Li at 2.18 Å
F ×4 at 0.5772 0.3158 0.3895; neighbours 1 V at 1.89 Å, 2 Li at 1.92–2.04 Å
F ×4 at 0.5913 0.2957 0.0596; neighbours 1 Li at 1.84 Å, 1 V at 1.85 Å
F ×4 at 0.7537 0.8440 0.4904; neighbours 2 V at 1.96 Å, 1 Li at 2.13 Å
Volume 70.5 Å³ per formula unit, formation energy -1691 kJ/mol

* * *

Relaxed crystal structure (±0.7 kcal/mol per atom)

Na4Sc3TaP6O24
Space group P1 (No. 1), 114 atoms in the conventional cell
Cell: a = 8.799 Å, b = 8.816 Å, c = 22.111 Å, α = 90.03 °, β = 90.10 °, γ = 119.93 °
Na: neighbours 5 to 8 O at 2.31–3.00 Å
Sc: neighbours 6 O at 1.98–2.20 Å
Ta: neighbours 6 O at 1.93–2.00 Å
P: neighbours 4 O at 1.49–1.58 Å
O: neighbours 1 P at 1.49–1.58 Å, 0 to 1 Sc at 1.98–2.20 Å, 0 to 3 Na at 2.31–3.00 Å, 0 to 1 Ta at 1.93–2.00 Å
Volume 495.5 Å³ per formula unit, formation energy −2599 kcal/mol